Polymorphs of Na3VO4 (calculated, machine-learned potential, ±1.2 kcal/mol)

1) Pbca, 111.8 Å³ per formula unit, relative energy 4.8 kcal/mol; a = 8.767 Å, b = 10.525 Å, c = 9.689 Å
   Na (0.025, 0.401, 0.117): 6 O at 2.26–2.76 Å
   Na (0.149, 0.850, 0.033): 6 O at 2.33–2.69 Å
   Na (0.179, 0.385, 0.708): 5 O at 2.35–2.97 Å
   V (0.181, 0.112, 0.896): 4 O at 1.71 Å
   O (0.049, 0.007, 0.834): 1 V at 1.71 Å, 5 Na at 2.32–2.97 Å
   O (0.097, 0.273, 0.496): 1 V at 1.71 Å, 4 Na at 2.26–2.60 Å
   O (0.193, 0.970, 0.499): 1 V at 1.72 Å, 4 Na at 2.31–2.48 Å
   O (0.224, 0.817, 0.263): 1 V at 1.71 Å, 4 Na at 2.35–2.76 Å
2) I-42m, 117.7 Å³ per formula unit, relative energy 4.0 kcal/mol; a = 4.997 Å, c = 9.426 Å
   Na (0.500, 0.500, 0.500): 4 O at 2.34 Å
   Na (0.000, 0.500, 0.250): 4 O at 2.27 Å
   V (0.000, 0.000, 0.500): 4 O at 1.72 Å
   O (0.199, 0.199, 0.396): 1 V at 1.72 Å, 3 Na at 2.27–2.34 Å
3) Pmn2_1, 117.5 Å³ per formula unit, relative energy 0.0 kcal/mol; a = 7.029 Å, b = 6.070 Å, c = 5.506 Å
   Na (0.000, 0.154, 0.488): 4 O at 2.25–2.34 Å
   Na (0.244, 0.325, 0.990): 4 O at 2.23–2.30 Å
   V (0.000, 0.823, 0.001): 4 O at 1.71–1.72 Å
   O (0.000, 0.092, 0.904): 1 V at 1.72 Å, 3 Na at 2.27–2.32 Å
   O (0.000, 0.819, 0.311): 1 V at 1.71 Å, 3 Na at 2.23–2.25 Å
   O (0.202, 0.690, 0.902): 1 V at 1.72 Å, 3 Na at 2.28–2.34 Å


Polymorphs of Na3VP2O9 (±7 meV/atom)

A) P2_1/m, 179.5 Å³ per formula unit, energy above the lowest 0 meV/atom; a = 6.201 Å, b = 6.346 Å, c = 9.605 Å, β = 108.2 °
   Na: 6 to 7 O at 2.19–3.02 Å
   V: 6 O at 1.61–2.02 Å
   P: 4 O at 1.53–1.59 Å
   O: 0 to 1 P at 1.53–1.59 Å, 0 to 1 V at 1.61–2.02 Å, 0 to 3 Na at 2.19–3.02 Å

B) C2, 198.6 Å³ per formula unit, energy above the lowest 7 meV/atom; a = 15.657 Å, b = 7.146 Å, c = 7.119 Å, β = 94.1 °
   Na: 5 to 7 O at 2.17–3.02 Å
   V: 6 O at 1.60–2.31 Å
   P: 4 O at 1.48–1.61 Å
   O: 0 to 1 P at 1.48–1.61 Å, 1 to 3 Na at 2.17–3.02 Å, 0 to 2 V at 1.60–2.31 Å


Polymorphs of Na3Y2P3O12

A) Cc, 268.9 Å³ per formula unit, relative energy 0 meV/atom
   Na: 6 to 8 O at 2.23–3.03 Å
   Y: 6 to 7 O at 2.16–2.85 Å
   P: 4 O at 1.52–1.56 Å
   O: 1 P at 1.52–1.56 Å, 1 to 2 Y at 2.16–2.85 Å, 0 to 3 Na at 2.23–3.03 Å
B) Cc, 273.7 Å³ per formula unit, relative energy 0 meV/atom
   Na: 6 to 8 O at 2.34–2.96 Å
   Y: 6 O at 2.15–2.29 Å
   P: 4 O at 1.53 Å
   O: 1 P at 1.53 Å, 1 Y at 2.15–2.29 Å, 1 to 3 Na at 2.34–2.96 Å